Relaxed crystal structures (computed, from a machine-learned potential, ±0.07 eV per atom)

LiMo2P2O11
Space group P2_1 (No. 4), 64 atoms in the conventional cell
Cell: a = 7.734 Å, b = 12.643 Å, c = 8.435 Å, β = 106.95 °
Li ×2 at 0.8450 0.7957 0.5205; neighbours 5 O at 1.88–2.34 Å
Li ×2 at 0.4900 0.9965 0.0078; neighbours 6 O at 2.04–2.30 Å
Mo ×2 at 0.7389 0.2455 0.1902; neighbours 6 O at 1.66–2.09 Å
Mo ×2 at 0.6810 0.7466 0.1529; neighbours 6 O at 1.69–2.07 Å
Mo ×2 at 0.7388 0.5015 0.6538; neighbours 6 O at 1.68–2.12 Å
Mo ×2 at 0.7223 0.0049 0.6565; neighbours 6 O at 1.68–2.27 Å
P ×2 at 0.1824 0.0046 0.7405; neighbours 4 O at 1.50–1.56 Å
P ×2 at 0.1898 0.4864 0.7344; neighbours 4 O at 1.51–1.56 Å
P ×2 at 0.1364 0.7521 0.4019; neighbours 4 O at 1.51–1.55 Å
P ×2 at 0.3209 0.2494 0.2458; neighbours 4 O at 1.51–1.56 Å
O ×2 at 0.7494 0.3457 0.6162; neighbours 1 P at 1.51 Å, 1 Mo at 2.00 Å
O ×2 at 0.0468 0.2512 0.7285; neighbours 1 P at 1.52 Å, 1 Mo at 2.05 Å
O ×2 at 0.0973 0.7562 0.5723; neighbours 1 P at 1.55 Å, 1 Li at 1.94 Å, 1 Mo at 2.04 Å
O ×2 at 0.0073 0.5031 0.2408; neighbours 1 P at 1.52 Å, 1 Mo at 2.02 Å
O ×2 at 0.9961 0.9980 0.2394; neighbours 1 P at 1.52 Å, 1 Mo at 1.98 Å
O ×2 at 0.1845 0.0233 0.5652; neighbours 1 P at 1.50 Å, 1 Mo at 2.12 Å
O ×2 at 0.1813 0.4520 0.5606; neighbours 1 P at 1.51 Å, 1 Li at 2.08 Å, 1 Mo at 2.27 Å
O ×2 at 0.3018 0.4040 0.8614; neighbours 1 P at 1.56 Å, 1 Mo at 2.00 Å, 1 Li at 2.04 Å
O ×2 at 0.9009 0.2342 0.0985; neighbours 1 Mo at 1.66 Å
O ×2 at 0.7045 0.5909 0.1426; neighbours 1 P at 1.56 Å, 1 Mo at 1.98 Å, 1 Li at 2.05 Å
O ×2 at 0.7126 0.4047 0.1811; neighbours 1 P at 1.54 Å, 1 Mo at 2.02 Å, 1 Li at 2.21 Å
O ×2 at 0.7000 0.0878 0.2105; neighbours 1 P at 1.53 Å, 1 Mo at 2.03 Å, 1 Li at 2.30 Å
O ×2 at 0.7572 0.1517 0.6047; neighbours 1 P at 1.52 Å, 1 Mo at 1.94 Å
O ×2 at 0.7474 0.8495 0.6832; neighbours 1 P at 1.56 Å, 1 Li at 1.88 Å, 1 Mo at 1.98 Å
O ×2 at 0.7509 0.6606 0.6655; neighbours 1 P at 1.54 Å, 1 Mo at 2.01 Å, 1 Li at 2.34 Å
O ×2 at 0.6390 0.7491 0.3391; neighbours 1 Mo at 1.69 Å, 1 Li at 1.95 Å
O ×2 at 0.7615 0.7455 0.9399; neighbours 1 P at 1.51 Å, 1 Mo at 2.07 Å
O ×2 at 0.4563 0.7438 0.0217; neighbours 2 Mo at 1.77–1.98 Å
O ×2 at 0.5247 0.2512 0.2940; neighbours 1 P at 1.51 Å, 1 Mo at 2.09 Å
O ×2 at 0.6632 0.4889 0.8203; neighbours 1 Mo at 1.68 Å, 1 Li at 2.13 Å
O ×2 at 0.6624 0.0230 0.8307; neighbours 1 Mo at 1.68 Å, 1 Li at 2.30 Å
O ×2 at 0.5054 0.0026 0.5072; neighbours 2 Mo at 1.78–1.98 Å
Volume 197.2 Å³ per formula unit, formation energy -36.45 eV per formula unit

---

Ho2Ir3Al9
Space group Cmcm (No. 63), 56 atoms in the conventional cell
Cell: a = 12.922 Å, b = 7.535 Å, c = 9.376 Å
Ho ×8 at 0.6622 0.3337 0.2500; neighbours 11 Al at 3.01–3.12 Å, 6 Ir at 3.39–3.44 Å, 3 Ho at 4.19–4.40 Å
Al ×4 at 0.5000 0.6284 0.2500; neighbours 2 Ir at 2.54 Å, 6 Al at 2.74 Å, 2 Ho at 3.05 Å
Al ×16 at 0.3327 0.6681 0.0741; neighbours 3 Ir at 2.53–2.60 Å, 5 Al at 2.74–2.89 Å, 3 Ho at 3.01–3.04 Å
Al ×8 at 0.5000 0.8331 0.5520; neighbours 3 Ir at 2.56–2.60 Å, 5 Al at 2.70–2.84 Å, 2 Ho at 3.07 Å
Al ×8 at 0.3951 0.9445 0.2500; neighbours 2 Ir at 2.53 Å, 6 Al at 2.71–2.84 Å, 2 Ho at 3.02–3.12 Å
Ir ×8 at 0.6718 0.0000 0.0000; neighbours 8 Al at 2.53–2.60 Å, 4 Ho at 3.42–3.44 Å
Ir ×4 at 0.5000 0.5000 0.0000; neighbours 8 Al at 2.54–2.60 Å, 4 Ho at 3.39 Å
Volume 228.2 Å³ per formula unit, formation energy -12.51 eV per formula unit

---

Cs6WN4
Space group P4_2/nmc (No. 137), 22 atoms in the conventional cell, origin choice 2
Cell: a = 8.795 Å, c = 7.478 Å
Cs ×4 at 0.2500 0.2500 0.4737; neighbours 4 N at 2.97–3.87 Å
Cs ×8 at 0.4567 0.9567 0.2500; neighbours 4 N at 2.93–3.28 Å
W ×2 at 0.7500 0.2500 0.2500; neighbours 4 N at 1.91 Å
N ×8 at 0.5659 0.2500 0.1143; neighbours 1 W at 1.91 Å, 6 Cs at 2.93–3.87 Å
Volume 289.2 Å³ per formula unit, formation energy -0.84 eV per formula unit

---

Li2B8SeO15
Space group P2_1/c (No. 14), 104 atoms in the conventional cell
Cell: a = 8.622 Å, b = 16.163 Å, c = 8.392 Å, β = 94.79 °
Li ×4 at 0.3612 0.3580 0.5026; neighbours 4 O at 1.92–1.96 Å
Li ×4 at 0.8826 0.4994 0.8668; neighbours 4 O at 1.96–2.12 Å
B ×4 at 0.0302 0.3156 0.4357; neighbours 4 O at 1.44–1.48 Å
B ×4 at 0.0911 0.4295 0.6303; neighbours 3 O at 1.35–1.39 Å
B ×4 at 0.8263 0.3899 0.5639; neighbours 3 O at 1.34–1.39 Å
B ×4 at 0.3403 0.5020 0.7213; neighbours 3 O at 1.33–1.40 Å
B ×4 at 0.5937 0.4576 0.6633; neighbours 3 O at 1.35–1.38 Å
B ×4 at 0.5659 0.5834 0.8221; neighbours 4 O at 1.45–1.50 Å
B ×4 at 0.6113 0.6785 0.0410; neighbours 3 O at 1.34–1.38 Å
B ×4 at 0.5990 0.7326 0.7782; neighbours 3 O at 1.34–1.38 Å
Se ×4 at 0.9447 0.3268 0.0991; neighbours 3 O at 1.64–1.74 Å
O ×4 at 0.0715 0.3278 0.2696; neighbours 1 B at 1.48 Å, 1 Se at 1.73 Å
O ×4 at 0.0625 0.2722 0.9783; neighbours 1 B at 1.48 Å, 1 Se at 1.74 Å
O ×4 at 0.9735 0.4197 0.0297; neighbours 1 Se at 1.64 Å, 2 Li at 1.96–1.99 Å
O ×4 at 0.8696 0.3345 0.4572; neighbours 2 B at 1.34–1.44 Å
O ×4 at 0.1395 0.3701 0.5329; neighbours 2 B at 1.35–1.48 Å, 1 Li at 1.96 Å
O ×4 at 0.1832 0.4879 0.7065; neighbours 2 B at 1.36 Å
O ×4 at 0.4339 0.4534 0.6305; neighbours 2 B at 1.38 Å, 1 Li at 1.95 Å
O ×4 at 0.4012 0.5634 0.8115; neighbours 2 B at 1.33–1.45 Å
O ×4 at 0.9340 0.4376 0.6551; neighbours 2 B at 1.39 Å, 1 Li at 2.12 Å
O ×4 at 0.6718 0.3990 0.5838; neighbours 2 B at 1.36 Å
O ×4 at 0.6610 0.5145 0.7640; neighbours 2 B at 1.35–1.49 Å, 1 Li at 2.04 Å
O ×4 at 0.6200 0.6011 0.9862; neighbours 2 B at 1.34–1.45 Å
O ×4 at 0.5894 0.7453 0.9395; neighbours 2 B at 1.38 Å, 1 Li at 1.92 Å
O ×4 at 0.6176 0.8056 0.7004; neighbours 2 B at 1.36 Å
O ×4 at 0.5888 0.6560 0.7156; neighbours 2 B at 1.34–1.50 Å, 1 Li at 1.93 Å
Volume 291.3 Å³ per formula unit, formation energy -64.85 eV per formula unit

---

Na2ScGaP2SO12
Space group P1 (No. 1), 114 atoms in the conventional cell
Cell: a = 8.639 Å, b = 8.655 Å, c = 21.697 Å, α = 89.95 °, β = 89.94 °, γ = 60.14 °
Na: neighbours 6 to 9 O at 2.27–3.03 Å
Sc: neighbours 6 O at 1.98–2.18 Å
Ga: neighbours 6 O at 1.86–2.15 Å
P: neighbours 4 O at 1.51–1.55 Å
S: neighbours 4 O at 1.45–1.48 Å
O: neighbours 0 to 1 S at 1.45–1.48 Å, 0 to 1 Ga at 1.86–2.15 Å, 0 to 1 P at 1.51–1.55 Å, 0 to 2 Na at 2.27–3.03 Å, 0 to 1 Sc at 1.98–2.18 Å
Volume 234.5 Å³ per formula unit, formation energy -48.43 eV per formula unit

---

U2OsAl3
Space group P6_3/mmc (No. 194), 12 atoms in the conventional cell
Cell: a = 5.373 Å, c = 8.760 Å
U ×4 at 0.6667 0.3333 0.5564; neighbours 9 Al at 3.11–3.18 Å, 3 Os at 3.14 Å, 4 U at 3.26–3.39 Å
Al ×6 at 0.6701 0.8351 0.7500; neighbours 4 Al at 2.66–2.71 Å, 2 Os at 2.67 Å, 6 U at 3.11–3.18 Å
Os ×2 at 0.0000 0.0000 0.5000; neighbours 6 Al at 2.67 Å, 6 U at 3.14 Å
Volume 109.5 Å³ per formula unit, formation energy -2.21 eV per formula unit